# Crystal structures (computed, machine-learned potential, ±0.05 eV/atom)

### SrBi2S4
Space group P-1 (No. 2), 84 atoms in the conventional cell
Cell: a = 4.060 Å, b = 24.840 Å, c = 24.840 Å, α = 60.00 °, β = 89.79 °, γ = 89.85 °
Sr ×2 at 0.7494 0.5573 0.7669
Sr ×2 at 0.7504 0.6758 0.5573
Sr ×2 at 0.7465 0.7670 0.6758
Sr ×2 at 0.7512 0.3557 0.8774
Sr ×2 at 0.7520 0.7669 0.3556
Sr ×2 at 0.7438 0.8774 0.7669
Bi ×2 at 0.7368 0.9422 0.3316
Bi ×2 at 0.7292 0.7261 0.9423
Bi ×2 at 0.7682 0.3316 0.7262
Bi ×2 at 0.7441 0.1490 0.5052
Bi ×2 at 0.7449 0.3457 0.1490
Bi ×2 at 0.7564 0.5052 0.3457
Bi ×2 at 0.7328 0.0524 0.4104
Bi ×2 at 0.7292 0.5372 0.0524
Bi ×2 at 0.7707 0.4103 0.5373
Bi ×2 at 0.7430 0.0199 0.8239
Bi ×2 at 0.7500 0.1562 0.0199
Bi ×2 at 0.7553 0.8240 0.1561
S ×2 at 0.7532 0.4512 0.7358
S ×2 at 0.7473 0.8131 0.4512
S ×2 at 0.7452 0.7358 0.8132
S ×2 at 0.7549 0.1518 0.3053
S ×2 at 0.7497 0.5428 0.1519
S ×2 at 0.7487 0.3053 0.5428
S ×2 at 0.7623 0.5466 0.5515
S ×2 at 0.7370 0.9021 0.5465
S ×2 at 0.7388 0.5515 0.9020
S ×2 at 0.7554 0.0381 0.2214
S ×2 at 0.7456 0.7404 0.0382
S ×2 at 0.7500 0.2214 0.7405
S ×2 at 0.7305 0.9973 0.6336
S ×2 at 0.7364 0.3692 0.9972
S ×2 at 0.7678 0.6336 0.3691
S ×2 at 0.7514 0.2518 0.4055
S ×2 at 0.7511 0.3427 0.2518
S ×2 at 0.7504 0.4054 0.3427
S ×2 at 0.7389 0.1882 0.1178
S ×2 at 0.7684 0.6940 0.1881
S ×2 at 0.7296 0.1179 0.6940
S ×2 at 0.7449 0.1339 0.9238
S ×2 at 0.7585 0.9422 0.1341
S ×2 at 0.7479 0.9237 0.9421
Volume 180.8 Å³ per formula unit, formation energy -0.926 eV/atom

### K3H12B12Br
Space group P1 (No. 1), 28 atoms in the conventional cell
Cell: a = 4.772 Å, b = 8.283 Å, c = 8.971 Å, α = 99.53 °, β = 105.21 °, γ = 90.26 °
K ×1 at 0.7236 0.5560 0.9273
K ×1 at 0.0929 0.9892 0.6639
K ×1 at 0.3456 0.0813 0.1721
B ×1 at 0.6272 0.4469 0.3583
B ×1 at 0.1764 0.6406 0.4663
B ×1 at 0.0744 0.5945 0.6305
B ×1 at 0.3572 0.4866 0.5735
B ×1 at 0.8106 0.2932 0.4680
B ×1 at 0.9105 0.3367 0.3018
B ×1 at 0.7338 0.4864 0.5735
B ×1 at 0.9122 0.5352 0.3025
B ×1 at 0.1736 0.2934 0.4679
B ×1 at 0.2510 0.4471 0.3583
B ×1 at 0.0739 0.3986 0.6323
B ×1 at 0.8112 0.6405 0.4663
H ×1 at 0.6971 0.1649 0.4694
H ×1 at 0.2759 0.3734 0.0367
H ×1 at 0.2954 0.7282 0.0680
H ×1 at 0.2915 0.7678 0.4652
H ×1 at 0.9128 0.9787 0.3071
H ×1 at 0.6574 0.2104 0.8076
H ×1 at 0.2328 0.3461 0.9491
H ×1 at 0.3299 0.6906 0.1409
H ×1 at 0.6966 0.7675 0.4654
H ×1 at 0.9070 0.8871 0.2952
H ×1 at 0.6196 0.2563 0.7402
H ×1 at 0.2871 0.1653 0.4692
Br ×1 at 0.7225 0.9373 0.9233
Volume 337.0 Å³ per formula unit, formation energy -0.080 eV/atom

### Sr2YCr2O7
Space group C2/m (No. 12), 48 atoms in the conventional cell
Cell: a = 7.371 Å, b = 24.356 Å, c = 5.250 Å, β = 134.11 °
Sr ×8 at 0.7509 0.4261 0.0408
Y ×4 at 0.2500 0.2500 0.0000
Cr ×8 at 0.2499 0.3297 0.4927
O ×2 at 0.0000 0.5000 0.5000
O ×2 at 0.5000 0.5000 0.0000
O ×4 at 0.0000 0.3058 0.0000
O ×4 at 0.5000 0.6967 0.5000
O ×4 at 0.5000 0.3130 0.0000
O ×4 at 0.0000 0.6905 0.5000
O ×8 at 0.7517 0.4031 0.5322
Volume 169.2 Å³ per formula unit, formation energy -2.672 eV/atom